AlWO4 polymorphs (computed, from a machine-learned potential, ±7 meV/atom)

a) C2/m, 58.8 Å³ per formula unit, relative energy 0 meV/atom; a = 9.066 Å, b = 5.722 Å, c = 4.536 Å, β = 92.2 °
   Al (0.761, 0.500, 0.489): 6 O at 1.87–1.91 Å
   W (0.000, 0.228, 0.000): 6 O at 1.90–2.02 Å, 1 W at 2.61 Å
   O (0.097, 0.500, 0.800): 1 Al at 1.87 Å, 2 W at 2.02 Å
   O (0.385, 0.500, 0.222): 1 Al at 1.90 Å, 2 W at 1.97 Å
   O (0.150, 0.754, 0.302): 2 Al at 1.90 Å, 1 W at 1.90 Å

b) Cmmm, 58.8 Å³ per formula unit, relative energy 50 meV/atom; a = 6.307 Å, b = 6.587 Å, c = 2.833 Å
   Al (0.500, 0.000, 0.000): 6 O at 1.88 Å
   W (0.500, 0.500, 0.500): 6 O at 1.90–2.00 Å, 2 W at 2.83 Å
   O (0.301, 0.000, 0.500): 2 Al at 1.89 Å, 1 W at 1.90 Å
   O (0.500, 0.714, 0.000): 1 Al at 1.88 Å, 2 W at 2.00 Å

* * *

V2WAl polymorphs (±0.6 kcal/mol)

a) Immm, 58.0 Å³ per formula unit, relative energy 3.2 kcal/mol; a = 3.229 Å, b = 4.304 Å, c = 8.347 Å
   Al (0.000, 0.500, 0.500): 4 W at 2.69 Å, 8 V at 2.72–2.93 Å
   V (0.000, 0.000, 0.738): 4 W at 2.56–3.07 Å, 6 V at 2.70–3.23 Å, 4 Al at 2.72–2.93 Å
   W (0.000, 0.500, 0.000): 8 V at 2.56–3.07 Å, 4 Al at 2.69 Å, 2 W at 3.23 Å
b) Imm2, 57.6 Å³ per formula unit, relative energy 0.0 kcal/mol; a = 3.195 Å, b = 4.272 Å, c = 8.446 Å
   Al (0.000, 0.500, 0.002): 8 V at 2.67–2.94 Å, 4 W at 2.74–2.93 Å
   V (0.500, 0.500, 0.262): 6 V at 2.56–3.19 Å, 4 W at 2.67 Å, 4 Al at 2.72–2.94 Å
   V (0.500, 0.000, 0.998): 6 V at 2.56–3.19 Å, 4 W at 2.58–3.06 Å, 4 Al at 2.67 Å
   W (0.000, 0.000, 0.238): 8 V at 2.58–3.06 Å, 4 Al at 2.74–2.93 Å, 2 W at 3.19 Å

* * *

Crystal structures (±6 kJ/mol per atom)

### WAlC2
Space group Amm2 (No. 38), 8 atoms in the conventional cell
Cell: a = 2.993 Å, b = 2.812 Å, c = 9.909 Å
Al ×2 at 0.5000 0.0000 0.1478
W ×2 at 0.0000 0.0000 0.9179
C ×2 at 0.0000 0.5000 0.0843
C ×2 at 0.5000 0.0000 0.3501
Volume 41.7 Å³ per formula unit, formation energy 95 kJ/mol

### RbMg14V
Space group P-6m2 (No. 187), 16 atoms in the conventional cell
Cell: a = 6.514 Å, c = 10.495 Å
Rb ×1 at 0.0000 0.0000 0.5000
Mg ×3 at 0.9925 0.4962 0.0000
Mg ×3 at 0.0110 0.5055 0.5000
Mg ×6 at 0.1670 0.8330 0.2271
Mg ×2 at 0.6667 0.3333 0.2599
V ×1 at 0.0000 0.0000 0.0000
Volume 385.7 Å³ per formula unit, formation energy 340 kJ/mol

### Cs10Mo6N15
Space group R-3c (No. 167), 186 atoms in the conventional cell
Cell: a = 13.069 Å, c = 28.448 Å
Cs ×36 at 0.0500 0.2156 0.3930
Cs ×18 at 0.0000 0.1724 0.2500
Cs ×6 at 0.3333 0.6667 0.6667
Mo ×36 at 0.7687 0.0828 0.4830
N ×36 at 0.9284 0.1956 0.4987
N ×36 at 0.7875 0.0076 0.3208
N ×18 at 0.6667 0.7507 0.5833
Volume 701.3 Å³ per formula unit, formation energy -1235 kJ/mol

### KSrSmWO6
Space group F-43m (No. 216), 40 atoms in the conventional cell
Cell: a = 8.346 Å
K ×4 at 0.7500 0.7500 0.7500
Sr ×4 at 0.7500 0.7500 0.2500
Sm ×4 at 0.5000 0.0000 0.0000
W ×4 at 0.5000 0.0000 0.5000
O ×24 at 0.2293 0.5000 0.5000
Volume 145.3 Å³ per formula unit, formation energy -2785 kJ/mol

### Li4MnF8
Space group P2 (No. 3), 13 atoms in the conventional cell
Cell: a = 4.964 Å, b = 5.900 Å, c = 5.059 Å, β = 110.59 °
Li ×1 at 0.0000 0.8214 0.5000
Li ×1 at 0.5000 0.0085 0.5000
Li ×1 at 0.5000 0.2082 0.0000
Li ×1 at 0.5000 0.7648 0.0000
Mn ×1 at 0.5000 0.4956 0.5000
F ×2 at 0.7038 0.5061 0.2677
F ×2 at 0.7035 0.9812 0.2557
F ×2 at 0.7132 0.2775 0.7213
F ×2 at 0.7309 0.7180 0.7119
Volume 138.7 Å³ per formula unit, formation energy -3616 kJ/mol

### Ba3YbF6
Space group P1 (No. 1), 10 atoms in the conventional cell
Cell: a = 3.964 Å, b = 7.590 Å, c = 7.641 Å, α = 116.34 °, β = 104.56 °, γ = 90.92 °
Ba ×1 at 0.4867 0.5052 0.4858
Ba ×1 at 0.7492 0.4812 0.9868
Ba ×1 at 0.9924 0.0031 0.4892
Yb ×1 at 0.2625 0.9703 0.9881
F ×1 at 0.1981 0.2291 0.8995
F ×1 at 0.7974 0.8598 0.0761
F ×1 at 0.4241 0.1114 0.3429
F ×1 at 0.5976 0.9128 0.7246
F ×1 at 0.1335 0.6154 0.7752
F ×1 at 0.8586 0.3117 0.2317
Volume 197.2 Å³ per formula unit, formation energy -3414 kJ/mol

### Na3CaNbSiP2O12
Space group Cc (No. 9), 240 atoms in the conventional cell
Cell: a = 15.582 Å, b = 8.988 Å, c = 21.698 Å, β = 91.20 °
Na ×4 at 0.0264 0.0358 0.5016
Na ×4 at 0.1395 0.4767 0.8261
Na ×4 at 0.2945 0.9822 0.1640
Na ×4 at 0.0063 0.3523 0.2139
Na ×4 at 0.3078 0.3423 0.2577
Na ×4 at 0.1790 0.8420 0.5534
Na ×4 at 0.4773 0.8574 0.5938
Na ×4 at 0.3405 0.3509 0.8904
Na ×4 at 0.0144 0.3280 0.9184
Ca ×4 at 0.0078 0.9824 0.3521
Ca ×4 at 0.1749 0.4677 0.6794
Ca ×4 at 0.3390 0.9666 0.0168
Nb ×4 at 0.4908 0.5016 0.6527
Nb ×4 at 0.1671 0.5022 0.9848
Nb ×4 at 0.3286 0.9984 0.3177
Si ×4 at 0.4942 0.2025 0.2554
Si ×4 at 0.3165 0.6614 0.5959
Si ×4 at 0.4837 0.1551 0.9292
P ×4 at 0.3598 0.6761 0.2483
P ×4 at 0.1467 0.1554 0.2573
P ×4 at 0.1598 0.2021 0.5843
P ×4 at 0.0312 0.6818 0.5789
P ×4 at 0.3239 0.7077 0.9110
P ×4 at 0.1950 0.1720 0.9147
O ×4 at 0.0406 0.7397 0.3189
O ×4 at 0.4226 0.6405 0.2987
O ×4 at 0.1110 0.1098 0.3171
O ×4 at 0.4701 0.6403 0.7155
O ×4 at 0.0877 0.9058 0.7014
O ×4 at 0.4067 0.3595 0.6854
O ×4 at 0.2201 0.2414 0.6364
O ×4 at 0.0942 0.6347 0.6280
O ×4 at 0.2813 0.6111 0.6593
O ×4 at 0.1340 0.6514 0.0476
O ×4 at 0.2515 0.4128 0.0374
O ×4 at 0.0754 0.3578 0.0158
O ×4 at 0.3878 0.7603 0.9590
O ×4 at 0.2598 0.1336 0.9637
O ×4 at 0.4486 0.0991 0.9920
O ×4 at 0.2886 0.1544 0.3747
O ×4 at 0.4157 0.9248 0.3703
O ×4 at 0.2361 0.8621 0.3509
O ×4 at 0.3584 0.4034 0.3659
O ×4 at 0.4812 0.6701 0.4209
O ×4 at 0.1066 0.8900 0.4250
O ×4 at 0.0728 0.1451 0.6096
O ×4 at 0.0260 0.8561 0.5802
O ×4 at 0.4137 0.5835 0.5909
O ×4 at 0.0389 0.4072 0.7094
O ×4 at 0.1521 0.6754 0.7525
O ×4 at 0.2745 0.3989 0.7549
O ×4 at 0.2459 0.6355 0.9445
O ×4 at 0.1880 0.3493 0.9159
O ×4 at 0.0779 0.5701 0.9218
O ×4 at 0.1935 0.9117 0.0404
O ×4 at 0.3214 0.1617 0.0889
O ×4 at 0.4439 0.8857 0.0869
O ×4 at 0.3982 0.1333 0.2741
O ×4 at 0.3497 0.8501 0.2473
O ×4 at 0.2371 0.0840 0.2508
Volume 253.2 Å³ per formula unit, formation energy -5291 kJ/mol

### PuAu2Hg
Space group Fm-3m (No. 225), 16 atoms in the conventional cell
Cell: a = 6.953 Å
Pu ×4 at 0.0000 0.0000 0.5000
Hg ×4 at 0.5000 0.0000 0.5000
Au ×8 at 0.2500 0.7500 0.7500
Volume 84.0 Å³ per formula unit, formation energy -167 kJ/mol

* * *

Crystal structure (±0.05 eV/atom)

WAl3C4
Space group Amm2 (No. 38), 16 atoms in the conventional cell
Cell: a = 3.058 Å, b = 2.850 Å, c = 17.995 Å
Al ×2 at 0.0000 0.0000 0.0767; neighbours 5 C at 1.98–2.17 Å, 2 W at 2.77 Å, 6 Al at 2.85–3.02 Å
Al ×2 at 0.5000 0.5000 0.1980; neighbours 5 C at 2.10–2.13 Å, 10 Al at 2.85–3.02 Å
Al ×2 at 0.0000 0.0000 0.3061; neighbours 6 C at 2.10–2.15 Å, 6 Al at 2.85 Å, 4 W at 3.30 Å
W ×2 at 0.5000 0.5000 0.4481; neighbours 7 C at 2.13–2.37 Å, 6 Al at 2.77–3.30 Å, 4 W at 2.85–3.06 Å
C ×2 at 0.5000 0.5000 0.0434; neighbours 4 Al at 2.17 Å, 2 W at 2.23 Å
C ×2 at 0.0000 0.0000 0.1869; neighbours 6 Al at 1.98–2.15 Å
C ×2 at 0.5000 0.5000 0.3163; neighbours 5 Al at 2.10–2.13 Å, 1 W at 2.37 Å
C ×2 at 0.0000 0.0000 0.4245; neighbours 1 Al at 2.13 Å, 4 W at 2.13 Å
Volume 78.4 Å³ per formula unit, formation energy 0.293 eV/atom

* * *

Mg6WAl polymorphs (±5 kJ/mol)

1) Amm2, 155.4 Å³ per formula unit, relative energy 0.0 kJ/mol; a = 4.825 Å, b = 6.053 Å, c = 10.639 Å
   Mg (0.500, 0.262, 0.085): 1 Al at 2.81 Å, 8 Mg at 2.88–3.18 Å, 2 W at 2.98 Å
   Mg (0.500, 0.000, 0.330): 10 Mg at 2.96–3.07 Å, 2 Al at 3.03 Å
   Mg (0.000, 0.747, 0.421): 8 Mg at 2.98–3.09 Å, 2 W at 2.98–3.14 Å, 2 Al at 3.07 Å
   Mg (0.000, 0.000, 0.169): 10 Mg at 2.96–3.09 Å, 2 W at 3.03 Å
   Al (0.500, 0.500, 0.312): 2 W at 2.80 Å, 8 Mg at 2.81–3.07 Å
   W (0.000, 0.500, 0.179): 2 Al at 2.80 Å, 10 Mg at 2.98–3.14 Å
2) Amm2, 154.4 Å³ per formula unit, relative energy 11.3 kJ/mol; a = 4.952 Å, b = 5.809 Å, c = 10.735 Å
   Mg (0.500, 0.251, 0.422): 8 Mg at 2.90–3.07 Å, 2 Al at 3.02–3.08 Å, 2 W at 3.03–3.07 Å
   Mg (0.000, 0.739, 0.083): 8 Mg at 2.78–3.20 Å, 2 W at 3.00 Å, 2 Al at 3.05 Å
   Mg (0.000, 0.000, 0.324): 10 Mg at 2.90–3.10 Å, 2 Al at 2.98 Å
   Mg (0.000, 0.500, 0.321): 10 Mg at 2.90–3.20 Å, 2 W at 2.94 Å
   Al (0.500, 0.000, 0.170): 2 W at 2.91 Å, 10 Mg at 2.98–3.08 Å
   W (0.500, 0.500, 0.174): 2 Al at 2.91 Å, 10 Mg at 2.94–3.07 Å

* * *

CoAlW2O8 polymorphs (±8 kJ/mol)

a) P1, 126.6 Å³ per formula unit, relative energy 83.0 kJ/mol; a = 4.991 Å, b = 5.429 Å, c = 5.623 Å, α = 70.4 °, β = 88.8 °, γ = 63.2 °
   Al: 6 O at 1.87–2.04 Å
   Co: 6 O at 1.98–2.14 Å, 1 W at 2.58 Å
   W: 6 O at 1.77–2.20 Å, 0 to 1 Co at 2.58 Å
   O: 1 to 2 W at 1.77–2.20 Å, 0 to 1 Al at 1.87–2.04 Å, 0 to 1 Co at 1.98–2.14 Å
b) P-1, 123.1 Å³ per formula unit, relative energy 0.0 kJ/mol; a = 4.918 Å, b = 5.513 Å, c = 9.084 Å, α = 89.1 °, β = 88.5 °, γ = 89.3 °
   Al: 6 O at 1.80–2.00 Å
   Co: 6 O at 1.96–2.15 Å
   W: 6 O at 1.80–2.12 Å, 0 to 1 W at 2.67 Å
   O: 1 to 2 W at 1.80–2.12 Å, 0 to 1 Al at 1.80–2.00 Å, 0 to 1 Co at 1.96–2.15 Å
c) P2/c, 122.4 Å³ per formula unit, relative energy 25.4 kJ/mol; a = 4.927 Å, b = 5.537 Å, c = 10.207 Å, β = 118.5 °
   Al: 6 O at 1.88–1.95 Å
   Co: 6 O at 2.00–2.10 Å
   W: 6 O at 1.82–2.09 Å
   O: 1 to 2 W at 1.82–2.09 Å, 0 to 1 Al at 1.88–1.95 Å, 0 to 1 Co at 2.00–2.10 Å

* * *

Crystal structures (±0.05 eV/atom)

Mg14WAl
Space group Amm2 (No. 38), 32 atoms in the conventional cell
Cell: a = 10.152 Å, b = 6.089 Å, c = 10.822 Å
Mg ×2 at 0.0000 0.5000 0.6662; neighbours 12 Mg at 3.04–3.22 Å
Mg ×2 at 0.0000 0.0000 0.6679; neighbours 12 Mg at 3.04–3.20 Å
Mg ×4 at 0.5000 0.7506 0.4160; neighbours 8 Mg at 3.01–3.12 Å, 2 Al at 3.07–3.14 Å, 2 W at 3.07–3.13 Å
Mg ×4 at 0.0000 0.7482 0.4190; neighbours 12 Mg at 3.02–3.23 Å
Mg ×8 at 0.2641 0.7552 0.5849; neighbours 1 W at 2.97 Å, 10 Mg at 2.98–3.23 Å, 1 Al at 3.00 Å
Mg ×4 at 0.2476 0.0000 0.3308; neighbours 11 Mg at 3.05–3.13 Å, 1 Al at 3.10 Å
Mg ×4 at 0.2590 0.5000 0.3271; neighbours 1 W at 2.98 Å, 11 Mg at 3.02–3.19 Å
Al ×2 at 0.5000 0.5000 0.6697; neighbours 10 Mg at 3.00–3.14 Å, 2 W at 3.04 Å
W ×2 at 0.5000 0.0000 0.6694; neighbours 10 Mg at 2.97–3.13 Å, 2 Al at 3.04 Å
Volume 334.5 Å³ per formula unit, formation energy 0.144 eV/atom

Na4CaMgP2SO12
Space group P1 (No. 1), 126 atoms in the conventional cell
Cell: a = 9.014 Å, b = 9.041 Å, c = 21.367 Å, α = 90.01 °, β = 90.01 °, γ = 119.83 °
Na: neighbours 6 to 9 O at 2.17–3.04 Å
Ca: neighbours 7 to 8 O at 2.23–2.74 Å
Mg: neighbours 6 O at 1.98–2.50 Å
P: neighbours 4 O at 1.52–1.55 Å
S: neighbours 4 O at 1.46–1.49 Å
O: neighbours 0 to 1 P at 1.52–1.55 Å, 0 to 1 Mg at 1.98–2.50 Å, 0 to 4 Na at 2.17–3.04 Å, 0 to 1 S at 1.46–1.49 Å, 0 to 2 Ca at 2.23–2.74 Å
Volume 251.8 Å³ per formula unit, formation energy -2.608 eV/atom

Zn2Cr3FeO8
Space group R-3m (No. 166), 42 atoms in the conventional cell
Cell: a = 5.889 Å, c = 14.443 Å
Zn ×6 at 0.0000 0.0000 0.6245; neighbours 4 O at 1.96 Å
Cr ×9 at 0.0000 0.5000 0.5000; neighbours 6 O at 1.99 Å
Fe ×3 at 0.3333 0.6667 0.6667; neighbours 6 O at 2.01 Å
O ×6 at 0.6667 0.3333 0.5718; neighbours 1 Zn at 1.98 Å, 3 Cr at 1.99 Å
O ×18 at 0.3622 0.1811 0.4216; neighbours 1 Zn at 1.96 Å, 2 Cr at 1.99 Å, 1 Fe at 2.01 Å
Volume 144.6 Å³ per formula unit, formation energy -2.154 eV/atom
Same arrangement of atoms: Mg2In3MoS8, Mn2Cr3FeO8, Cu2Cr3SbS8, Mn2Cr3GaS8

HfIr3B4
Space group P6_3/m (No. 176), 16 atoms in the conventional cell
Cell: a = 7.571 Å, c = 3.476 Å
Hf ×2 at 0.3333 0.6667 0.7500; neighbours 9 B at 2.59 Å, 9 Ir at 2.88–3.10 Å, 2 Hf at 3.48 Å
B ×2 at 0.0000 0.0000 0.5000; neighbours 2 B at 1.74 Å, 6 Ir at 2.44 Å
B ×6 at 0.6023 0.5507 0.7500; neighbours 4 Ir at 2.14–2.16 Å, 3 Hf at 2.59 Å
Ir ×6 at 0.6686 0.7441 0.2500; neighbours 6 B at 2.14–2.44 Å, 6 Ir at 2.86–3.48 Å, 3 Hf at 2.88–3.10 Å
Volume 86.3 Å³ per formula unit, formation energy -0.506 eV/atom
Same arrangement of atoms: ScIr3B4

* * *

Mg6WBO8 polymorphs (±7 meV/atom)

1) Amm2, 156.9 Å³ per formula unit, relative energy 86 meV/atom
   Mg: 6 O at 2.00–2.54 Å
   B: 2 O at 1.42 Å
   W: 6 O at 2.07–2.10 Å
   O: 0 to 2 W at 2.07–2.10 Å, 4 to 6 Mg at 2.00–2.54 Å, 0 to 1 B at 1.42 Å

2) Pm, 157.5 Å³ per formula unit, relative energy 0 meV/atom
   Mg: 5 to 6 O at 1.97–2.31 Å
   B: 2 O at 1.41 Å, 1 W at 2.09 Å
   W: 4 O at 1.90–2.20 Å, 1 B at 2.09 Å
   O: 0 to 6 Mg at 1.97–2.31 Å, 0 to 1 W at 1.90–2.20 Å, 0 to 1 B at 1.41 Å

* * *

Crystal structures (±0.05 eV per atom)

### WB4
Space group P2_1/c (No. 14), 20 atoms in the conventional cell
Cell: a = 4.234 Å, b = 6.955 Å, c = 6.351 Å, β = 111.52 °
B ×4 at 0.8857 0.4959 0.5933; neighbours 4 B at 1.69–1.87 Å, 3 W at 2.38–2.44 Å
B ×4 at 0.4273 0.4122 0.0656; neighbours 3 B at 1.62–1.71 Å, 4 W at 2.34–2.61 Å
B ×4 at 0.6262 0.6860 0.4943; neighbours 4 B at 1.62–1.78 Å, 3 W at 2.34–2.41 Å
B ×4 at 0.4898 0.4712 0.3352; neighbours 5 B at 1.68–1.87 Å, 2 W at 2.20–2.22 Å
W ×4 at 0.1995 0.7940 0.6186; neighbours 12 B at 2.20–2.61 Å, 3 W at 3.23–3.39 Å
Volume 43.5 Å³ per formula unit, formation energy 0.78 eV per formula unit

### WB2
Space group P6/mmm (No. 191), 3 atoms in the conventional cell
Cell: a = 2.983 Å, c = 3.413 Å
B ×2 at 0.3333 0.6667 0.5000; neighbours 3 B at 1.72 Å, 6 W at 2.42 Å
W ×1 at 0.0000 0.0000 0.0000; neighbours 12 B at 2.42 Å, 8 W at 2.98–3.41 Å
Volume 26.3 Å³ per formula unit, formation energy -0.13 eV per formula unit
Same arrangement of atoms: HoB2, ZrB2, GdB2, MoB2

### W2B5
Space group R3m (No. 160), 21 atoms in the conventional cell
Cell: a = 2.991 Å, c = 23.568 Å
B ×3 at 0.0000 0.0000 0.7842; neighbours 6 B at 1.89–1.93 Å, 4 W at 2.35–2.87 Å
B ×3 at 0.6667 0.3333 0.8208; neighbours 4 B at 1.62–1.93 Å, 3 W at 2.28 Å
B ×3 at 0.6667 0.3333 0.6209; neighbours 3 B at 1.73 Å, 6 W at 2.33–2.40 Å
B ×3 at 0.6667 0.3333 0.9512; neighbours 3 B at 1.73 Å, 6 W at 2.35–2.38 Å
B ×3 at 0.6667 0.3333 0.7521; neighbours 4 B at 1.62–1.89 Å, 3 W at 2.31 Å
W ×3 at 0.3333 0.6667 0.6871; neighbours 12 B at 2.31–2.87 Å, 7 W at 2.99–3.22 Å
W ×3 at 0.0000 0.0000 0.8838; neighbours 10 B at 2.28–2.40 Å, 7 W at 2.99–3.22 Å
Volume 60.9 Å³ per formula unit, formation energy -0.37 eV per formula unit
Same arrangement of atoms: Mo2B5

* * *

Crystal structure (±1.2 kcal/mol per atom)

### WCoB
Space group Pnma (No. 62), 12 atoms in the conventional cell
Cell: a = 5.712 Å, b = 3.238 Å, c = 6.600 Å
Co ×4 at 0.8568 0.7500 0.5575; neighbours 4 B at 2.09–2.20 Å, 4 Co at 2.42–3.24 Å, 6 W at 2.59–2.68 Å
B ×4 at 0.2324 0.7500 0.6269; neighbours 4 Co at 2.09–2.20 Å, 5 W at 2.36–2.42 Å
W ×4 at 0.9723 0.7500 0.1745; neighbours 5 B at 2.36–2.42 Å, 6 Co at 2.59–2.68 Å, 6 W at 2.83–3.24 Å
Volume 30.5 Å³ per formula unit, formation energy -28 kcal/mol